Relaxed crystal structure (computed, machine-learned potential, ±0.7 kcal/mol per atom)

Rh2Se3
Space group Pbcn (No. 60), 20 atoms in the conventional cell
Cell: a = 8.865 Å, b = 6.277 Å, c = 6.391 Å
Rh ×8 at 0.1070 0.7483 0.0343; neighbours 6 Se at 2.42–2.51 Å
Se ×8 at 0.1516 0.6094 0.3950; neighbours 4 Rh at 2.45–2.50 Å
Se ×4 at 0.0000 0.0465 0.2500; neighbours 4 Rh at 2.42–2.51 Å
Volume 88.9 Å³ per formula unit, formation energy -58 kcal/mol